KMg6BiO8 polymorphs (computed, machine-learned potential, ±2 kcal/mol)

a) Pm, 195.8 Å³ per formula unit, energy above the lowest 0.0 kcal/mol; a = 3.537 Å, b = 4.130 Å, c = 13.461 Å, β = 95.1 °
   K: 8 O at 2.62–3.31 Å
   Mg: 5 O at 1.99–2.16 Å
   Bi: 4 O at 2.04–2.47 Å
   O: 1 to 5 Mg at 1.99–2.16 Å, 0 to 4 K at 2.62–3.31 Å, 0 to 2 Bi at 2.04–2.47 Å

b) P4/mmm, 185.8 Å³ per formula unit, energy above the lowest 121.5 kcal/mol; a = 4.527 Å, c = 9.066 Å
   K: 6 O at 2.26–2.31 Å
   Mg: 6 O at 2.06–2.48 Å
   Bi: 6 O at 2.22–2.26 Å
   O: 0 to 2 Bi at 2.22–2.26 Å, 4 to 6 Mg at 2.06–2.48 Å, 0 to 2 K at 2.26–2.31 Å

* * *

KMg6C polymorphs (±1.2 kcal/mol)

1) Amm2, 191.6 Å³ per formula unit, relative energy 0.0 kcal/mol; a = 3.384 Å, b = 8.152 Å, c = 13.890 Å
   K (0.000, 0.500, 0.344): 10 Mg at 3.29–4.15 Å, 2 K at 3.38 Å
   Mg (0.000, 0.332, 0.129): 2 C at 2.22 Å, 8 Mg at 2.73–3.49 Å, 1 K at 3.29 Å
   Mg (0.000, 0.500, 0.787): 10 Mg at 3.23–3.49 Å, 2 K at 4.15 Å
   Mg (0.500, 0.331, 0.962): 1 C at 2.35 Å, 8 Mg at 2.75–3.38 Å, 2 K at 3.58 Å
   Mg (0.500, 0.500, 0.589): 10 Mg at 3.23–3.38 Å, 2 K at 3.80 Å
   C (0.500, 0.500, 0.099): 6 Mg at 2.22–2.35 Å

2) Amm2, 201.8 Å³ per formula unit, relative energy 10.1 kcal/mol; a = 3.125 Å, b = 8.775 Å, c = 14.718 Å
   K (0.000, 0.500, 0.671): 2 K at 3.13 Å, 8 Mg at 3.62–3.96 Å
   Mg (0.000, 0.817, 0.925): 9 Mg at 3.13–3.31 Å, 1 K at 3.96 Å
   Mg (0.500, 0.654, 0.088): 2 C at 2.25 Å, 7 Mg at 2.70–3.20 Å, 2 K at 3.63 Å
   Mg (0.500, 0.500, 0.893): 8 Mg at 3.13–3.23 Å, 2 K at 3.62 Å
   Mg (0.500, 0.500, 0.260): 2 C at 2.25 Å, 8 Mg at 2.86–3.31 Å
   C (0.000, 0.500, 0.150): 6 Mg at 2.25 Å

* * *

KMg6CO8 polymorphs (±7 meV/atom)

1) P1, 196.3 Å³ per formula unit, energy above the lowest 0 meV/atom
   K: 6 O at 2.70–3.11 Å
   Mg: 5 to 6 O at 2.03–2.45 Å
   C: 2 O at 1.23–1.25 Å
   O: 0 to 6 Mg at 2.03–2.45 Å, 0 to 4 K at 2.70–3.11 Å, 0 to 1 C at 1.23–1.25 Å
2) Pm, 192.4 Å³ per formula unit, energy above the lowest 163 meV/atom
   K: 8 O at 2.48–3.41 Å
   Mg: 4 O at 1.89–2.14 Å
   C: 3 O at 1.34–1.43 Å
   O: 0 to 1 C at 1.34–1.43 Å, 2 to 4 Mg at 1.89–2.14 Å, 0 to 2 K at 2.48–3.41 Å

* * *

KMg6CeO8 polymorphs (±2 kcal/mol)

A) P4mm, 188.2 Å³ per formula unit, energy above the lowest 0.0 kcal/mol; a = 4.260 Å, c = 10.371 Å
   K: 5 O at 2.52–2.58 Å
   Ce: 6 O at 2.20–2.95 Å
   Mg: 5 to 6 O at 1.96–2.36 Å
   O: 1 to 6 Mg at 1.96–2.36 Å, 0 to 2 K at 2.52–2.58 Å, 0 to 2 Ce at 2.20–2.95 Å
B) P4/mmm, 189.3 Å³ per formula unit, energy above the lowest 71.6 kcal/mol; a = 4.551 Å, c = 9.140 Å
   K: 6 O at 2.28–2.33 Å
   Ce: 6 O at 2.24–2.28 Å
   Mg: 6 O at 2.04–2.53 Å
   O: 0 to 2 Ce at 2.24–2.28 Å, 4 to 6 Mg at 2.04–2.53 Å, 0 to 2 K at 2.28–2.33 Å